## Crystal structures (calculated, ±0.7 kcal/mol per atom)

### Sb2S3O12
Space group Pbca (No. 61), 136 atoms in the conventional cell
Cell: a = 8.815 Å, b = 8.815 Å, c = 24.692 Å
Sb ×8 at 0.0157 0.8621 0.5663; neighbours 4 O at 2.02–2.38 Å
Sb ×8 at 0.9719 0.3004 0.6726; neighbours 3 O at 2.02–2.10 Å
S ×8 at 0.1563 0.4133 0.7827; neighbours 4 O at 1.44–1.52 Å
S ×8 at 0.1884 0.7110 0.9483; neighbours 4 O at 1.44–1.55 Å
S ×8 at 0.1761 0.5541 0.6135; neighbours 4 O at 1.43–1.51 Å
O ×8 at 0.1018 0.8447 0.9363; neighbours 1 S at 1.44 Å
O ×8 at 0.0956 0.5630 0.7742; neighbours 1 S at 1.44 Å
O ×8 at 0.1039 0.6144 0.9909; neighbours 1 S at 1.55 Å, 1 Sb at 2.03 Å
O ×8 at 0.1137 0.3373 0.8319; neighbours 1 S at 1.44 Å
O ×8 at 0.1041 0.6505 0.5698; neighbours 1 S at 1.51 Å, 1 Sb at 2.02 Å
O ×8 at 0.1191 0.3114 0.7352; neighbours 1 S at 1.51 Å, 1 Sb at 2.02 Å
O ×8 at 0.0517 0.5177 0.6524; neighbours 1 S at 1.49 Å, 1 Sb at 2.10 Å
O ×8 at 0.2119 0.6107 0.9031; neighbours 1 S at 1.44 Å
O ×8 at 0.1717 0.9239 0.7797; neighbours 1 S at 1.52 Å, 1 Sb at 2.04 Å
O ×8 at 0.2039 0.1339 0.6404; neighbours 1 S at 1.43 Å
O ×8 at 0.1635 0.2518 0.9753; neighbours 1 S at 1.51 Å, 1 Sb at 2.12 Å
O ×8 at 0.2734 0.5844 0.0868; neighbours 1 S at 1.46 Å, 1 Sb at 2.38 Å
Volume 239.8 Å³ per formula unit, formation energy -566 kcal/mol

---

### SbSO6
Space group P-1 (No. 2), 32 atoms in the conventional cell
Cell: a = 5.834 Å, b = 6.199 Å, c = 12.451 Å, α = 86.49 °, β = 81.12 °, γ = 68.20 °
Sb ×2 at 0.3504 0.5884 0.4121; neighbours 6 O at 1.93–2.06 Å
Sb ×2 at 0.7021 0.8973 0.9113; neighbours 6 O at 1.93–2.07 Å
S ×2 at 0.2340 0.6037 0.1698; neighbours 4 O at 1.41–1.52 Å
S ×2 at 0.5754 0.9183 0.6691; neighbours 4 O at 1.41–1.52 Å
O ×2 at 0.0062 0.5976 0.2256; neighbours 1 S at 1.41 Å
O ×2 at 0.7491 0.9188 0.7483; neighbours 1 S at 1.52 Å, 1 Sb at 2.01 Å
O ×2 at 0.4308 0.8860 0.4069; neighbours 1 S at 1.48 Å, 1 Sb at 2.06 Å
O ×2 at 0.6257 0.6032 0.9026; neighbours 1 S at 1.50 Å, 1 Sb at 2.04 Å
O ×2 at 0.9992 0.7731 0.4135; neighbours 1 Sb at 1.94 Å
O ×2 at 0.0563 0.7112 0.9038; neighbours 1 Sb at 1.95 Å
O ×2 at 0.2091 0.8074 0.0970; neighbours 1 S at 1.48 Å, 1 Sb at 2.07 Å
O ×2 at 0.7215 0.7056 0.6016; neighbours 1 S at 1.50 Å, 1 Sb at 2.04 Å
O ×2 at 0.3419 0.9228 0.7209; neighbours 1 S at 1.41 Å
O ×2 at 0.4140 0.6005 0.2466; neighbours 1 S at 1.52 Å, 1 Sb at 2.04 Å
O ×2 at 0.6490 0.9113 0.0698; neighbours 2 Sb at 1.93–1.95 Å
O ×2 at 0.3066 0.5863 0.5715; neighbours 2 Sb at 1.93–1.96 Å
Volume 103.3 Å³ per formula unit, formation energy -200 kcal/mol

---

### Sb5S3O5
Space group P1 (No. 1), 52 atoms in the conventional cell
Cell: a = 5.685 Å, b = 13.216 Å, c = 16.321 Å, α = 67.63 °, β = 82.76 °, γ = 83.50 °
Sb ×1 at 0.9051 0.2006 0.9268; neighbours 4 O at 1.96–2.22 Å
Sb ×1 at 0.9972 0.3218 0.5932; neighbours 4 O at 1.97–2.43 Å
Sb ×1 at 0.0798 0.7942 0.0790; neighbours 4 O at 1.96–2.38 Å
Sb ×1 at 0.0012 0.6790 0.4071; neighbours 4 O at 1.98–2.42 Å
Sb ×1 at 0.6362 0.9908 0.9112; neighbours 4 O at 1.92–2.32 Å
Sb ×1 at 0.5147 0.5241 0.5859; neighbours 3 O at 1.94–2.02 Å
Sb ×1 at 0.3601 0.0082 0.0910; neighbours 4 O at 1.92–2.27 Å
Sb ×1 at 0.4810 0.4763 0.4148; neighbours 3 O at 1.93–2.03 Å
Sb ×1 at 0.9698 0.4471 0.7416; neighbours 3 O at 1.96–2.02 Å
Sb ×1 at 0.1819 0.0856 0.7626; neighbours 3 O at 1.89–2.00 Å
Sb ×1 at 0.0238 0.5516 0.2604; neighbours 3 O at 1.96–1.98 Å
Sb ×1 at 0.8197 0.9157 0.2374; neighbours 3 O at 1.89–2.01 Å
Sb ×1 at 0.7877 0.1001 0.5622; neighbours 1 O at 1.92 Å, 2 S at 2.48–2.53 Å
Sb ×1 at 0.3720 0.3613 0.9174; neighbours 2 O at 1.96–2.20 Å, 2 S at 2.46–2.89 Å
Sb ×1 at 0.2170 0.9000 0.4372; neighbours 1 O at 1.92 Å, 2 S at 2.48–2.53 Å
Sb ×1 at 0.6053 0.6315 0.0754; neighbours 1 O at 1.95 Å, 2 S at 2.45–2.64 Å
Sb ×1 at 0.3195 0.6882 0.8542; neighbours 3 S at 2.39–2.52 Å
Sb ×1 at 0.8267 0.7573 0.6252; neighbours 3 S at 2.44–2.49 Å
Sb ×1 at 0.6911 0.3101 0.1451; neighbours 3 S at 2.36–2.53 Å
Sb ×1 at 0.1805 0.2413 0.3736; neighbours 3 S at 2.44–2.49 Å
S ×1 at 0.7570 0.4124 0.9915; neighbours 2 Sb at 2.36–2.89 Å
S ×1 at 0.2296 0.0914 0.5163; neighbours 2 Sb at 2.44–2.53 Å
S ×1 at 0.2503 0.5846 0.0096; neighbours 2 Sb at 2.39–2.64 Å
S ×1 at 0.7752 0.9085 0.4837; neighbours 2 Sb at 2.44–2.53 Å
S ×1 at 0.7532 0.8566 0.7295; neighbours 1 S at 2.09 Å, 1 Sb at 2.49 Å
S ×1 at 0.3803 0.5415 0.7952; neighbours 2 Sb at 2.45 Å
S ×1 at 0.2545 0.1399 0.2711; neighbours 1 S at 2.09 Å, 1 Sb at 2.49 Å
S ×1 at 0.6116 0.4581 0.2041; neighbours 2 Sb at 2.45–2.47 Å
S ×1 at 0.2633 0.7661 0.5909; neighbours 2 Sb at 2.48 Å
S ×1 at 0.7560 0.7139 0.8440; neighbours 1 S at 2.09 Å, 1 Sb at 2.52 Å
S ×1 at 0.7425 0.2342 0.4087; neighbours 2 Sb at 2.48 Å
S ×1 at 0.2538 0.2807 0.1552; neighbours 1 S at 2.09 Å, 1 Sb at 2.53 Å
O ×1 at 0.6270 0.4127 0.5328; neighbours 3 Sb at 1.99–2.43 Å
O ×1 at 0.6364 0.0773 0.9879; neighbours 3 Sb at 1.99–2.22 Å
O ×1 at 0.3684 0.5874 0.4685; neighbours 3 Sb at 1.99–2.42 Å
O ×1 at 0.3597 0.9301 0.0094; neighbours 3 Sb at 1.97–2.38 Å
O ×1 at 0.8122 0.1900 0.6294; neighbours 2 Sb at 1.92–1.99 Å
O ×1 at 0.6527 0.3030 0.8623; neighbours 2 Sb at 1.96 Å
O ×1 at 0.1891 0.8104 0.3701; neighbours 2 Sb at 1.92–2.00 Å
O ×1 at 0.3518 0.6986 0.1345; neighbours 2 Sb at 1.95 Å
O ×1 at 0.2205 0.4589 0.6445; neighbours 2 Sb at 1.94–1.96 Å
O ×1 at 0.4233 0.0952 0.8328; neighbours 2 Sb at 1.92–1.94 Å
O ×1 at 0.7731 0.5435 0.3568; neighbours 2 Sb at 1.93–1.96 Å
O ×1 at 0.5909 0.9059 0.1622; neighbours 2 Sb at 1.92–1.94 Å
O ×1 at 0.1359 0.3238 0.8371; neighbours 3 Sb at 2.02–2.20 Å
O ×1 at 0.2222 0.2307 0.6806; neighbours 2 Sb at 1.89–1.98 Å
O ×1 at 0.8713 0.6771 0.1665; neighbours 2 Sb at 1.98–2.04 Å
O ×1 at 0.7766 0.7712 0.3198; neighbours 2 Sb at 1.89–1.98 Å
O ×1 at 0.9233 0.1164 0.8471; neighbours 3 Sb at 2.00–2.32 Å
O ×1 at 0.8097 0.3727 0.6823; neighbours 2 Sb at 1.97 Å
O ×1 at 0.0848 0.8825 0.1556; neighbours 3 Sb at 2.01–2.27 Å
O ×1 at 0.1892 0.6253 0.3195; neighbours 2 Sb at 1.98 Å
Volume 280.6 Å³ per formula unit, formation energy -283 kcal/mol

---

### Sb2S2O
Space group P-1 (No. 2), 10 atoms in the conventional cell
Cell: a = 4.062 Å, b = 5.742 Å, c = 10.000 Å, α = 78.85 °, β = 89.77 °, γ = 69.63 °
Sb ×2 at 0.7020 0.6072 0.8671; neighbours 3 O at 2.01–2.16 Å, 1 S at 2.48 Å
Sb ×2 at 0.3197 0.2240 0.6164; neighbours 4 S at 2.44–2.89 Å
S ×2 at 0.1479 0.6838 0.5882; neighbours 2 Sb at 2.44–2.64 Å
S ×2 at 0.8924 0.1885 0.7998; neighbours 3 Sb at 2.48–2.89 Å
O ×2 at 0.2421 0.5176 0.9291; neighbours 3 Sb at 2.01–2.16 Å
Volume 107.0 Å³ per formula unit, formation energy -80 kcal/mol

---

### Sb5S3O5
Space group C2 (No. 5), 104 atoms in the conventional cell
Cell: a = 25.403 Å, b = 5.703 Å, c = 16.769 Å, β = 113.37 °
Sb ×4 at 0.5526 0.4566 0.6621; neighbours 4 O at 1.95–2.33 Å
Sb ×4 at 0.9483 0.0348 0.8382; neighbours 3 O at 1.96–2.02 Å
Sb ×4 at 0.9453 0.5949 0.6669; neighbours 3 O at 1.92–2.01 Å
Sb ×4 at 0.5538 0.9365 0.8378; neighbours 4 O at 1.92–2.30 Å
Sb ×4 at 0.5929 0.6006 0.4780; neighbours 3 O at 1.94–1.99 Å
Sb ×4 at 0.9127 0.9425 0.0116; neighbours 3 O at 1.91–2.02 Å
Sb ×4 at 0.8666 0.4805 0.3413; neighbours 2 O at 1.95–2.08 Å, 1 S at 2.47 Å
Sb ×4 at 0.6774 0.8491 0.1937; neighbours 1 O at 1.96 Å, 2 S at 2.49–2.52 Å
Sb ×4 at 0.7824 0.9740 0.6238; neighbours 3 S at 2.42–2.48 Å
Sb ×4 at 0.7028 0.5009 0.8888; neighbours 3 S at 2.35–2.51 Å
S ×4 at 0.6938 0.4497 0.7448; neighbours 1 Sb at 2.35 Å
S ×4 at 0.7933 0.9263 0.7729; neighbours 2 Sb at 2.42–2.52 Å
S ×4 at 0.8217 0.5380 0.4462; neighbours 2 Sb at 2.46 Å
S ×4 at 0.6910 0.0280 0.0235; neighbours 1 S at 2.09 Å, 1 Sb at 2.51 Å
S ×4 at 0.6833 0.8850 0.3449; neighbours 2 Sb at 2.48 Å
S ×4 at 0.8010 0.5684 0.0951; neighbours 1 S at 2.09 Å, 1 Sb at 2.49 Å
O ×4 at 0.9699 0.6611 0.2778; neighbours 3 Sb at 2.01–2.20 Å
O ×4 at 0.5289 0.8839 0.2283; neighbours 2 Sb at 1.97–2.01 Å
O ×4 at 0.9185 0.7370 0.3999; neighbours 2 Sb at 1.95 Å
O ×4 at 0.5963 0.7713 0.1302; neighbours 2 Sb at 1.96 Å
O ×4 at 0.5462 0.8507 0.4056; neighbours 2 Sb at 1.92–1.94 Å
O ×4 at 0.9542 0.7058 0.0990; neighbours 2 Sb at 1.92–1.96 Å
O ×4 at 0.5803 0.7224 0.5801; neighbours 3 Sb at 1.99–2.33 Å
O ×4 at 0.9436 0.8363 0.9309; neighbours 2 Sb at 1.91–1.96 Å
O ×4 at 0.9742 0.8952 0.5764; neighbours 2 Sb at 1.97 Å
O ×4 at 0.5256 0.6674 0.9155; neighbours 3 Sb at 2.02–2.30 Å
Volume 278.8 Å³ per formula unit, formation energy -284 kcal/mol

---

### Sb2S3O12
Space group R-3 (No. 148), 102 atoms in the conventional cell
Cell: a = 8.975 Å, c = 21.961 Å
Sb ×6 at 0.0000 0.0000 0.8581; neighbours 3 O at 2.06 Å
Sb ×6 at 0.0000 0.0000 0.6705; neighbours 3 O at 2.08 Å
S ×18 at 0.9750 0.3542 0.5764; neighbours 4 O at 1.44–1.52 Å
O ×18 at 0.1066 0.2067 0.7310; neighbours 1 S at 1.52 Å, 1 Sb at 2.08 Å
O ×18 at 0.9355 0.3211 0.5124; neighbours 1 S at 1.45 Å
O ×18 at 0.1605 0.4905 0.5856; neighbours 1 S at 1.51 Å, 1 Sb at 2.06 Å
O ×18 at 0.9402 0.2061 0.6121; neighbours 1 S at 1.44 Å
Volume 255.3 Å³ per formula unit, formation energy -569 kcal/mol